## CaGF5 (C2/c), G = Cr, Mo and W (computed, machine-learned potential, ±0.03 eV/atom)

compound  a (Å)  b (Å)  c (Å)  β (°)  volume per formula unit (Å³)  G–F distance (Å)  formation energy (eV/atom)
CaCrF5    8.937  6.437  7.505  114.9  97.9                          1.86              −3.522
CaMoF5    9.228  6.698  7.769  114.7  109.0                         2.01              −3.166
CaWF5     9.229  6.762  7.724  114.3  109.8                         2.02              −2.974

## XB2C2 (P4_2/mmc), X = Sm, Tb, Ho, Er, Tm, Yb and Lu (±0.05 eV per atom)

- SmB2C2: a 3.799 Å, c 7.365 Å, volume per formula unit 53.1 Å³, X–C distance 2.74 Å, formation energy −1.96 eV per formula unit
- TbB2C2: a 3.787 Å, c 7.169 Å, volume per formula unit 51.4 Å³, X–C distance 2.70 Å, formation energy −1.89 eV per formula unit
- HoB2C2: a 3.778 Å, c 7.043 Å, volume per formula unit 50.3 Å³, X–C distance 2.68 Å, formation energy −1.87 eV per formula unit
- ErB2C2: a 3.773 Å, c 6.990 Å, volume per formula unit 49.8 Å³, X–C distance 2.67 Å, formation energy −1.85 eV per formula unit
- TmB2C2: a 3.769 Å, c 6.945 Å, volume per formula unit 49.3 Å³, X–C distance 2.66 Å, formation energy −1.79 eV per formula unit
- YbB2C2: a 3.774 Å, c 7.106 Å, volume per formula unit 50.6 Å³, X–C distance 2.69 Å, formation energy −1.36 eV per formula unit
- LuB2C2: a 3.761 Å, c 6.890 Å, volume per formula unit 48.7 Å³, X–C distance 2.65 Å, formation energy −1.57 eV per formula unit